# Crystal structures (calculated, machine-learned potential, ±0.7 kcal/mol per atom)

### TlBa2V2O7
Space group Amm2 (No. 38), 24 atoms in the conventional cell
Cell: a = 3.343 Å, b = 18.400 Å, c = 6.688 Å
Ba ×4 at 0.5000 0.3944 0.5006; neighbours 7 O at 2.60–2.78 Å
Tl ×2 at 0.0000 0.5000 0.9206; neighbours 3 O at 2.39–2.83 Å
V ×4 at 0.0000 0.3013 0.0034; neighbours 4 O at 1.67–1.86 Å
O ×2 at 0.0000 0.5000 0.5637; neighbours 1 Tl at 2.39 Å, 4 Ba at 2.60 Å
O ×4 at 0.5000 0.2565 0.0036; neighbours 2 V at 1.86 Å, 1 Ba at 2.78 Å
O ×4 at 0.0000 0.3548 0.2050; neighbours 1 V at 1.67 Å, 2 Ba at 2.69 Å
O ×4 at 0.0000 0.6470 0.7957; neighbours 1 V at 1.68 Å, 2 Ba at 2.70 Å, 1 Tl at 2.83 Å
Volume 205.7 Å³ per formula unit, formation energy -676 kcal/mol

---

### TlBa2YV2O7
Space group P4/mmm (No. 123), 13 atoms in the conventional cell
Cell: a = 3.901 Å, c = 12.988 Å
Ba ×2 at 0.0000 0.0000 0.1921; neighbours 9 O at 2.49–3.26 Å
Y ×1 at 0.0000 0.0000 0.5000; neighbours 8 O at 2.39 Å
Tl ×1 at 0.5000 0.5000 0.0000; neighbours 6 O at 2.76–2.81 Å
V ×2 at 0.5000 0.5000 0.3577; neighbours 5 O at 1.84–2.00 Å
O ×2 at 0.5000 0.5000 0.2163; neighbours 1 V at 1.84 Å, 4 Ba at 2.78 Å, 1 Tl at 2.81 Å
O ×4 at 0.5000 0.0000 0.3931; neighbours 2 V at 2.00 Å, 2 Y at 2.39 Å, 2 Ba at 3.26 Å
O ×1 at 0.0000 0.0000 0.0000; neighbours 2 Ba at 2.49 Å, 4 Tl at 2.76 Å
Volume 197.6 Å³ per formula unit, formation energy -794 kcal/mol
Same arrangement of atoms: TlSr2YCr2O7, TlSr2YTi2O7

---

### Tl2Ba2W3O10
Space group C2 (No. 5), 34 atoms in the conventional cell
Cell: a = 35.373 Å, b = 3.848 Å, c = 3.819 Å, β = 91.04 °
Ba ×4 at 0.8480 0.0000 0.4731; neighbours 10 O at 2.56–3.18 Å
Tl ×4 at 0.7731 0.5007 0.7304; neighbours 3 O at 2.35–2.46 Å
W ×4 at 0.5819 0.9880 0.0129; neighbours 5 O at 1.89–1.96 Å, 1 W at 2.90 Å
W ×2 at 0.5000 0.0058 0.0000; neighbours 4 O at 1.86–1.99 Å, 2 W at 2.90 Å
O ×4 at 0.5811 0.4964 0.0120; neighbours 2 W at 1.89–1.96 Å, 2 Ba at 3.14 Å
O ×4 at 0.6354 0.0050 0.0226; neighbours 1 W at 1.90 Å, 4 Ba at 2.76–2.79 Å
O ×4 at 0.5811 0.9923 0.5128; neighbours 2 W at 1.91 Å, 2 Ba at 3.14–3.18 Å
O ×4 at 0.7084 0.5010 0.9557; neighbours 3 Tl at 2.35–2.46 Å, 2 Ba at 2.56–2.98 Å
O ×2 at 0.5000 0.0292 0.5000; neighbours 2 W at 1.91 Å
O ×2 at 0.5000 0.5233 0.0000; neighbours 2 W at 1.86–1.99 Å
Volume 259.9 Å³ per formula unit, formation energy -740 kcal/mol

# Tl2BaO4 polymorphs (±7 meV/atom)

a) Cc, 114.3 Å³ per formula unit, energy above the lowest 63 meV/atom
   Ba: 10 to 11 O at 2.58–3.63 Å
   Tl: 5 to 6 O at 2.09–2.56 Å
   O: 2 to 4 Tl at 2.09–2.56 Å, 0 to 4 Ba at 2.58–3.63 Å

b) Pnma, 105.1 Å³ per formula unit, energy above the lowest 0 meV/atom
   Ba: 8 O at 2.66–2.86 Å
   Tl: 6 O at 2.18–2.36 Å
   O: 3 Tl at 2.18–2.36 Å, 2 Ba at 2.66–2.86 Å

c) Cmcm, 107.0 Å³ per formula unit, energy above the lowest 31 meV/atom
   Ba: 8 O at 2.61–2.96 Å
   Tl: 6 O at 2.13–2.45 Å
   O: 2 to 4 Tl at 2.13–2.45 Å, 2 Ba at 2.61–2.96 Å